Relaxed crystal structures (calculated, from a machine-learned potential, ±0.03 eV/atom)

### Li2CrCl4
Space group C2/m (No. 12), 14 atoms in the conventional cell
Cell: a = 7.267 Å, b = 10.003 Å, c = 3.692 Å, β = 92.79 °
Li ×4 at 0.2500 0.2500 0.5000
Cr ×2 at 0.0000 0.0000 0.0000
Cl ×4 at 0.7444 0.5000 0.4596
Cl ×4 at 0.0000 0.7593 0.0000
Volume 134.0 Å³ per formula unit, formation energy -1.806 eV/atom

---

### Rb6Mn2CrCl12
Space group I4/mmm (No. 139), 42 atoms in the conventional cell
Cell: a = 5.008 Å, c = 47.757 Å
Rb ×4 at 0.0000 0.0000 0.5461
Rb ×4 at 0.5000 0.5000 0.7137
Rb ×4 at 0.0000 0.0000 0.8816
Mn ×4 at 0.0000 0.0000 0.6661
Cr ×2 at 0.5000 0.5000 0.5000
Cl ×4 at 0.0000 0.0000 0.6131
Cl ×4 at 0.5000 0.5000 0.7810
Cl ×4 at 0.0000 0.0000 0.9493
Cl ×4 at 0.5000 0.0000 0.0000
Cl ×8 at 0.5000 0.0000 0.6660
Volume 599.0 Å³ per formula unit, formation energy -2.025 eV/atom

---

### CrN4Cl2O3
Space group P-1 (No. 2), 20 atoms in the conventional cell
Cell: a = 5.685 Å, b = 6.919 Å, c = 9.936 Å, α = 99.10 °, β = 101.46 °, γ = 101.01 °
Cr ×2 at 0.0928 0.9006 0.8689
N ×2 at 0.0556 0.3193 0.6028
N ×2 at 0.8790 0.2179 0.5446
N ×2 at 0.7484 0.2510 0.0876
N ×2 at 0.3299 0.0033 0.7845
Cl ×2 at 0.3991 0.3744 0.3093
Cl ×2 at 0.7875 0.6352 0.0382
O ×2 at 0.8574 0.7994 0.7019
O ×2 at 0.8468 0.8552 0.9850
O ×2 at 0.4995 0.0771 0.7516
Volume 184.0 Å³ per formula unit, formation energy -0.093 eV/atom